Relaxed crystal structures (calculated, ±3 kJ/mol per atom)

### K2MnCPO7
Space group P2_1/m (No. 11), 24 atoms in the conventional cell
Cell: a = 5.292 Å, b = 7.079 Å, c = 9.383 Å, β = 91.43 °
K ×4; neighbours 7 O at 2.54–2.92 Å
Mn ×2; neighbours 6 O at 1.91–2.28 Å, 1 C at 2.38 Å
P ×2; neighbours 4 O at 1.52–1.57 Å
C ×2; neighbours 3 O at 1.22–1.32 Å, 1 Mn at 2.38 Å
O ×2; neighbours 1 C at 1.22 Å, 2 K at 2.62 Å
O ×2; neighbours 1 C at 1.31 Å, 1 Mn at 1.95 Å, 2 K at 2.66 Å
O ×2; neighbours 1 C at 1.32 Å, 1 Mn at 1.95 Å, 2 K at 2.54 Å
O ×2; neighbours 1 P at 1.55 Å, 1 Mn at 1.92 Å, 2 K at 2.77 Å
O ×2; neighbours 1 P at 1.57 Å, 1 Mn at 1.91 Å, 2 K at 2.85 Å
O ×4; neighbours 1 P at 1.52 Å, 1 Mn at 2.28 Å, 2 K at 2.70–2.92 Å
Volume 175.7 Å³ per formula unit, formation energy -2548 kJ/mol

---

### K3MnCPO7
Space group P2_1/m (No. 11), 26 atoms in the conventional cell
Cell: a = 5.597 Å, b = 6.894 Å, c = 9.535 Å, β = 90.44 °
K ×2; neighbours 6 O at 2.67–2.83 Å
K ×4; neighbours 8 O at 2.65–3.30 Å
Mn ×2; neighbours 6 O at 2.07–2.30 Å
P ×2; neighbours 4 O at 1.53 Å
C ×2; neighbours 3 O at 1.28–1.30 Å
O ×2; neighbours 1 C at 1.28 Å, 4 K at 2.70–2.83 Å
O ×2; neighbours 1 C at 1.29 Å, 1 Mn at 2.27 Å, 3 K at 2.67–2.79 Å
O ×2; neighbours 1 C at 1.30 Å, 1 Mn at 2.30 Å, 3 K at 2.73 Å
O ×4; neighbours 1 P at 1.54 Å, 1 Mn at 2.22 Å, 3 K at 2.72–2.89 Å
O ×2; neighbours 1 P at 1.54 Å, 1 Mn at 2.07 Å, 4 K at 2.78–3.30 Å
O ×2; neighbours 1 P at 1.53 Å, 1 Mn at 2.08 Å, 2 K at 2.65 Å
Volume 184.0 Å³ per formula unit, formation energy -2889 kJ/mol

---

### K3NaMoC4N4O2
Space group Pc (No. 7), 30 atoms in the conventional cell
Cell: a = 8.679 Å, b = 6.142 Å, c = 13.752 Å, β = 129.01 °
K ×2; neighbours 2 O at 2.61–2.63 Å, 3 N at 3.15–3.42 Å
K ×2; neighbours 2 O at 2.60–2.63 Å, 3 N at 3.17–3.43 Å
K ×2; neighbours 1 O at 2.51 Å, 5 N at 2.75–3.27 Å
Na ×2; neighbours 1 O at 2.25 Å, 4 N at 2.43–2.71 Å
Mo ×2; neighbours 2 O at 1.82 Å, 4 C at 2.20–2.23 Å
C ×2; neighbours 1 N at 1.17 Å, 1 Mo at 2.20 Å
C ×2; neighbours 1 N at 1.17 Å, 1 Mo at 2.20 Å
C ×2; neighbours 1 N at 1.17 Å, 1 Mo at 2.21 Å
C ×2; neighbours 1 N at 1.17 Å, 1 Mo at 2.23 Å
N ×2; neighbours 1 C at 1.17 Å, 1 Na at 2.53 Å, 3 K at 2.75–3.42 Å
N ×2; neighbours 1 C at 1.17 Å, 1 Na at 2.71 Å, 4 K at 3.05–3.43 Å
N ×2; neighbours 1 C at 1.17 Å, 1 Na at 2.43 Å, 2 K at 2.83–3.15 Å
N ×2; neighbours 1 C at 1.17 Å, 1 Na at 2.43 Å, 2 K at 2.82–3.17 Å
O ×2; neighbours 1 Mo at 1.82 Å, 3 K at 2.51–2.61 Å
O ×2; neighbours 1 Mo at 1.82 Å, 1 Na at 2.25 Å, 2 K at 2.63 Å
Volume 284.8 Å³ per formula unit, formation energy -978 kJ/mol

---

### K4MoC4N4O8
Space group P1 (No. 1), 42 atoms in the conventional cell
Cell: a = 7.501 Å, b = 8.531 Å, c = 14.804 Å, α = 83.63 °, β = 75.62 °, γ = 64.07 °
K ×1; neighbours 3 O at 2.52–3.21 Å, 4 N at 2.82–3.28 Å
K ×1; neighbours 5 O at 2.54–3.10 Å, 2 N at 2.84–3.32 Å
K ×1; neighbours 6 O at 2.54–3.54 Å, 2 N at 2.85–3.30 Å
K ×1; neighbours 3 O at 2.52–3.21 Å, 4 N at 2.82–3.27 Å
K ×1; neighbours 4 O at 2.50–3.15 Å, 3 N at 2.85–2.93 Å
K ×1; neighbours 4 N at 2.76–3.30 Å, 3 O at 2.78–3.54 Å
K ×1; neighbours 4 N at 2.76–3.34 Å, 3 O at 2.78–3.50 Å
K ×1; neighbours 4 O at 2.50–3.16 Å, 3 N at 2.85–2.93 Å
Mo ×1; neighbours 2 O at 1.68–2.27 Å, 4 C at 2.16–2.18 Å
Mo ×1; neighbours 2 O at 1.68–2.27 Å, 4 C at 2.16–2.18 Å
C ×1; neighbours 1 N at 1.17 Å, 1 Mo at 2.17 Å
C ×1; neighbours 1 N at 1.17 Å, 1 Mo at 2.16 Å
C ×1; neighbours 1 N at 1.17 Å, 1 Mo at 2.16 Å
C ×1; neighbours 1 N at 1.17 Å, 1 Mo at 2.17 Å
C ×1; neighbours 1 N at 1.17 Å, 1 Mo at 2.18 Å
C ×1; neighbours 1 N at 1.17 Å, 1 Mo at 2.17 Å
C ×1; neighbours 1 N at 1.17 Å, 1 Mo at 2.17 Å
C ×1; neighbours 1 N at 1.17 Å, 1 Mo at 2.18 Å
N ×1; neighbours 1 C at 1.17 Å, 3 K at 2.82–2.93 Å
N ×1; neighbours 1 C at 1.17 Å, 3 K at 2.85–3.15 Å
N ×1; neighbours 1 C at 1.17 Å, 3 K at 2.84–3.14 Å
N ×1; neighbours 1 C at 1.17 Å, 3 K at 2.82–2.93 Å
N ×1; neighbours 1 C at 1.17 Å, 4 K at 2.85–3.28 Å
N ×1; neighbours 1 C at 1.17 Å, 3 K at 2.76–3.34 Å
N ×1; neighbours 1 C at 1.17 Å, 3 K at 2.76–3.30 Å
N ×1; neighbours 1 C at 1.17 Å, 4 K at 2.85–3.27 Å
O ×1; neighbours 1 Mo at 1.68 Å, 2 K at 2.94–3.50 Å
O ×1; neighbours 1 O at 1.33 Å, 1 Mo at 2.27 Å, 1 K at 2.68 Å
O ×1; neighbours 1 O at 1.33 Å, 1 Mo at 2.27 Å, 1 K at 2.68 Å
O ×1; neighbours 1 Mo at 1.68 Å, 2 K at 2.94–3.54 Å
O ×1; neighbours 3 K at 2.50–2.54 Å
O ×1; neighbours 1 O at 1.33 Å, 3 K at 2.78–2.94 Å
O ×1; neighbours 1 O at 1.33 Å, 3 K at 2.78–2.95 Å
O ×1; neighbours 3 K at 2.50–2.54 Å
O ×1; neighbours 1 O at 1.21 Å, 2 K at 2.89–3.15 Å
O ×1; neighbours 1 O at 1.21 Å, 1 K at 3.22 Å
O ×1; neighbours 1 O at 1.21 Å, 2 K at 3.21–3.54 Å
O ×1; neighbours 1 O at 1.21 Å, 2 K at 2.89–3.15 Å
O ×1; neighbours 1 O at 1.21 Å, 2 K at 3.16–3.21 Å
O ×1; neighbours 1 O at 1.21 Å, 1 K at 3.10 Å
O ×1; neighbours 1 O at 1.21 Å, 1 K at 3.09 Å
O ×1; neighbours 1 O at 1.21 Å, 2 K at 3.14–3.21 Å
Volume 412.6 Å³ per formula unit, formation energy -780 kJ/mol

---

### K5MoC7N7O
Space group P1 (No. 1), 21 atoms in the conventional cell
Cell: a = 7.524 Å, b = 7.591 Å, c = 7.779 Å, α = 106.14 °, β = 108.21 °, γ = 106.63 °
K ×1; neighbours 1 O at 2.64 Å, 6 N at 2.78–3.42 Å
K ×1; neighbours 6 N at 2.75–3.33 Å, 1 O at 2.88 Å
K ×1; neighbours 7 N at 2.79–3.52 Å, 1 O at 2.92 Å
K ×1; neighbours 6 N at 2.87–3.01 Å, 1 O at 2.90 Å
K ×1; neighbours 1 O at 2.75 Å, 6 N at 2.75–3.53 Å
Mo ×1; neighbours 7 C at 2.13–2.17 Å
C ×1; neighbours 1 N at 1.17 Å, 1 Mo at 2.15 Å
C ×1; neighbours 1 N at 1.17 Å, 1 Mo at 2.13 Å
C ×1; neighbours 1 N at 1.17 Å, 1 Mo at 2.14 Å
C ×1; neighbours 1 N at 1.17 Å, 1 Mo at 2.17 Å
C ×1; neighbours 1 N at 1.17 Å, 1 Mo at 2.15 Å
C ×1; neighbours 1 N at 1.17 Å, 1 Mo at 2.17 Å
C ×1; neighbours 1 N at 1.17 Å, 1 Mo at 2.13 Å
N ×1; neighbours 1 C at 1.17 Å, 4 K at 2.93–3.23 Å
N ×1; neighbours 1 C at 1.17 Å, 5 K at 2.78–3.53 Å
N ×1; neighbours 1 C at 1.17 Å, 4 K at 2.75–3.14 Å
N ×1; neighbours 1 C at 1.17 Å, 4 K at 2.78–3.42 Å
N ×1; neighbours 1 C at 1.17 Å, 4 K at 2.87–3.17 Å
N ×1; neighbours 1 C at 1.17 Å, 5 K at 2.96–3.35 Å
N ×1; neighbours 1 C at 1.17 Å, 5 K at 2.79–3.34 Å
O ×1; neighbours 5 K at 2.64–2.92 Å
Volume 370.0 Å³ per formula unit, formation energy -563 kJ/mol

---

### K3Mo4CNSO16
Space group P2_1/c (No. 14), 104 atoms in the conventional cell
Cell: a = 10.540 Å, b = 14.848 Å, c = 10.830 Å, β = 99.10 °
K ×4; neighbours 9 O at 2.65–3.43 Å
K ×4; neighbours 6 O at 2.59–3.42 Å, 2 S at 3.22–3.35 Å
K ×4; neighbours 7 O at 2.72–3.04 Å, 1 N at 3.19 Å, 1 S at 3.26 Å
Mo ×4; neighbours 6 O at 1.71–2.44 Å
Mo ×4; neighbours 5 O at 1.71–2.22 Å, 1 N at 2.18 Å
Mo ×4; neighbours 6 O at 1.70–2.28 Å
Mo ×4; neighbours 6 O at 1.70–2.26 Å
C ×4; neighbours 1 N at 1.17 Å, 1 S at 1.63 Å
S ×4; neighbours 1 C at 1.63 Å, 3 K at 3.22–3.35 Å
N ×4; neighbours 1 C at 1.17 Å, 1 Mo at 2.18 Å, 1 K at 3.19 Å
O ×4; neighbours 1 Mo at 1.71 Å, 2 K at 2.93–2.97 Å
O ×4; neighbours 1 Mo at 1.72 Å, 2 K at 2.72–2.77 Å
O ×4; neighbours 1 Mo at 1.71 Å, 2 K at 2.70–3.04 Å
O ×4; neighbours 1 Mo at 1.72 Å, 2 K at 2.59–2.91 Å
O ×4; neighbours 1 Mo at 1.70 Å, 1 K at 2.85 Å
O ×4; neighbours 1 Mo at 1.72 Å, 3 K at 2.78–3.42 Å
O ×4; neighbours 1 Mo at 1.70 Å, 1 K at 2.69 Å
O ×4; neighbours 2 Mo at 1.75–2.28 Å, 1 K at 3.16 Å
O ×4; neighbours 2 Mo at 1.86–1.99 Å, 1 K at 2.77 Å
O ×4; neighbours 2 Mo at 1.93–1.96 Å, 2 K at 2.65–2.90 Å
O ×4; neighbours 3 Mo at 1.90–2.14 Å
O ×4; neighbours 3 Mo at 1.89–2.26 Å, 1 K at 3.43 Å
O ×4; neighbours 4 Mo at 1.92–2.44 Å
O ×4; neighbours 1 O at 1.21 Å, 1 K at 3.10 Å
O ×4; neighbours 2 K at 2.77–2.80 Å
O ×4; neighbours 1 O at 1.21 Å, 1 K at 2.96 Å
Volume 418.4 Å³ per formula unit, formation energy -3777 kJ/mol

* * *

Relaxed crystal structures (±0.05 eV/atom)

K3Mo3C3N2Se4
Space group I4/m (No. 87), 60 atoms in the conventional cell
Cell: a = 11.467 Å, c = 9.529 Å
K ×8 at 0.2825 0.3702 0.5000; neighbours 2 N at 2.78–3.26 Å, 2 C at 2.97 Å, 6 Se at 3.37–3.93 Å
K ×4 at 0.5000 0.0000 0.2500; neighbours 4 N at 2.91 Å, 4 Se at 3.63 Å
Mo ×4 at 0.5000 0.5000 0.2043; neighbours 1 C at 2.19 Å, 4 Se at 2.58 Å, 4 Mo at 2.72 Å
Mo ×8 at 0.1560 0.0543 0.5000; neighbours 1 C at 2.19 Å, 4 Se at 2.56–2.58 Å, 4 Mo at 2.68–2.72 Å
C ×4 at 0.0000 0.0000 0.9342; neighbours 1 C at 1.25 Å, 1 Mo at 2.19 Å, 4 K at 2.97 Å
C ×8 at 0.3398 0.1077 0.5000; neighbours 1 N at 1.17 Å, 1 Mo at 2.19 Å
Se ×16 at 0.4038 0.2974 0.1901; neighbours 3 Mo at 2.56–2.58 Å, 4 K at 3.37–3.93 Å
N ×8 at 0.4389 0.1330 0.5000; neighbours 1 C at 1.17 Å, 4 K at 2.78–3.26 Å
Volume 313.2 Å³ per formula unit, formation energy -0.555 eV/atom

---

KCN
Space group R3m (No. 160), 9 atoms in the conventional cell
Cell: a = 5.279 Å, c = 7.023 Å
K ×3 at 0.3333 0.6667 0.7209; neighbours 7 N at 2.83–3.57 Å
C ×3 at 0.3333 0.6667 0.2911; neighbours 1 N at 1.17 Å
N ×3 at 0.3333 0.6667 0.1238; neighbours 1 C at 1.17 Å, 7 K at 2.83–3.57 Å
Volume 56.5 Å³ per formula unit, formation energy -0.372 eV/atom

---

KC4N3
Space group P-1 (No. 2), 16 atoms in the conventional cell
Cell: a = 3.783 Å, b = 8.658 Å, c = 8.721 Å, α = 105.02 °, β = 91.86 °, γ = 90.21 °
K ×2 at 0.2244 0.8258 0.8017; neighbours 7 N at 2.82–2.89 Å
C ×2 at 0.4166 0.2708 0.5789; neighbours 1 N at 1.17 Å, 1 C at 1.40 Å
C ×2 at 0.4241 0.6899 0.2683; neighbours 3 C at 1.40 Å
C ×2 at 0.3352 0.5299 0.1945; neighbours 1 N at 1.16 Å, 1 C at 1.40 Å
C ×2 at 0.6665 0.1876 0.8029; neighbours 1 N at 1.17 Å, 1 C at 1.40 Å
N ×2 at 0.2843 0.2384 0.4519; neighbours 1 C at 1.17 Å, 2 K at 2.83–2.88 Å
N ×2 at 0.2651 0.3956 0.1381; neighbours 1 C at 1.16 Å, 2 K at 2.82–2.86 Å
N ×2 at 0.2603 0.9173 0.1414; neighbours 1 C at 1.17 Å, 3 K at 2.84–2.89 Å
Volume 137.8 Å³ per formula unit, formation energy 0.110 eV/atom